## Relaxed crystal structures (calculated, machine-learned potential, ±0.03 eV per atom)

Sr2MgCuI2O2
Space group I-4m2 (No. 119), 16 atoms in the conventional cell
Cell: a = 3.996 Å, c = 27.001 Å
Sr ×4 at 0.5000 0.0000 0.6906; neighbours 4 O at 2.56 Å, 4 I at 3.37 Å
Mg ×2 at 0.5000 0.5000 0.5000
Cu ×2 at 0.5000 0.0000 0.2500; neighbours 4 O at 2.00 Å
I ×4 at 0.5000 0.0000 0.3777; neighbours 4 Sr at 3.37 Å
O ×4 at 0.5000 0.5000 0.2500; neighbours 2 Cu at 2.00 Å, 4 Sr at 2.56 Å
Volume 215.6 Å³ per formula unit, formation energy -13.19 eV per formula unit

Cu2N2I4O
Space group P2_12_12_1 (No. 19), 36 atoms in the conventional cell
Cell: a = 7.208 Å, b = 10.852 Å, c = 12.492 Å
Cu ×4 at 0.9043 0.9957 0.2180; neighbours 4 I at 2.56–2.70 Å
Cu ×4 at 0.9369 0.2324 0.2251; neighbours 4 I at 2.57–2.63 Å
I ×4 at 0.7526 0.4349 0.2137; neighbours 2 Cu at 2.57–2.70 Å
I ×4 at 0.7482 0.1179 0.3702; neighbours 2 Cu at 2.58 Å
I ×4 at 0.7643 0.2102 0.6964; neighbours 2 Cu at 2.56–2.63 Å
I ×4 at 0.9584 0.1186 0.0452; neighbours 2 Cu at 2.57 Å
N ×4 at 0.9948 0.3650 0.8928
N ×4 at 0.2544 0.0855 0.4653; neighbours 1 O at 1.11 Å
O ×4 at 0.3718 0.9127 0.0161; neighbours 1 N at 1.11 Å
Volume 244.3 Å³ per formula unit, formation energy 4.77 eV per formula unit

NaCuI2O4
Space group P1 (No. 1), 16 atoms in the conventional cell
Cell: a = 6.981 Å, b = 7.986 Å, c = 8.010 Å, α = 61.60 °, β = 74.79 °, γ = 78.51 °
Na ×1 at 0.7515 0.4662 0.2803; neighbours 2 O at 2.64–2.67 Å, 4 I at 3.13–3.24 Å
Na ×1 at 0.2484 0.5347 0.7210; neighbours 2 O at 2.63–2.67 Å, 4 I at 3.12–3.25 Å
Cu ×1 at 0.7469 0.0157 0.9889; neighbours 4 I at 2.63–2.71 Å
Cu ×1 at 0.2524 0.9858 0.0117; neighbours 4 I at 2.63–2.71 Å
I ×1 at 0.9427 0.2381 0.0334; neighbours 2 Cu at 2.64–2.68 Å, 2 Na at 3.16 Å
I ×1 at 0.5371 0.1840 0.7130; neighbours 2 Cu at 2.63–2.71 Å, 2 Na at 3.12–3.24 Å
I ×1 at 0.0566 0.7632 0.9674; neighbours 2 Cu at 2.64–2.68 Å, 2 Na at 3.16 Å
I ×1 at 0.4622 0.8173 0.2874; neighbours 2 Cu at 2.63–2.71 Å, 2 Na at 3.13–3.25 Å
O ×1 at 0.3878 0.3194 0.1297; neighbours 1 O at 1.21 Å
O ×1 at 0.1045 0.1538 0.5110; neighbours 1 O at 1.21 Å
O ×1 at 0.6129 0.6828 0.8695; neighbours 1 O at 1.21 Å
O ×1 at 0.8970 0.8419 0.4864; neighbours 1 O at 1.21 Å
O ×1 at 0.4383 0.3712 0.2294; neighbours 1 O at 1.21 Å, 1 Na at 2.64 Å
O ×1 at 0.0410 0.3148 0.4845; neighbours 1 O at 1.21 Å, 1 Na at 2.67 Å
O ×1 at 0.5613 0.6314 0.7702; neighbours 1 O at 1.21 Å, 1 Na at 2.63 Å
O ×1 at 0.9593 0.6799 0.5161; neighbours 1 O at 1.21 Å, 1 Na at 2.67 Å
Volume 188.8 Å³ per formula unit, formation energy -3.26 eV per formula unit

NaCuSI
Space group P4/mmm (No. 123), 4 atoms in the conventional cell
Cell: a = 3.939 Å, c = 5.564 Å
Na ×1 at 0.5000 0.5000 0.5000; neighbours 2 I at 2.78 Å, 4 S at 2.79 Å
Cu ×1 at 0.0000 0.0000 0.0000; neighbours 2 S at 2.78 Å, 4 I at 2.79 Å
S ×1 at 0.0000 0.0000 0.5000; neighbours 2 Cu at 2.78 Å, 4 Na at 2.79 Å
I ×1 at 0.5000 0.5000 0.0000; neighbours 2 Na at 2.78 Å, 4 Cu at 2.79 Å
Volume 86.3 Å³ per formula unit, formation energy -1.20 eV per formula unit
Same arrangement of atoms: CeUCN, PrSmSeS, DyThCN, ErThCN

CuIO4
Space group Pnma (No. 62), 24 atoms in the conventional cell
Cell: a = 8.758 Å, b = 6.038 Å, c = 6.214 Å
Cu ×4 at 0.0000 0.0000 0.0000; neighbours 4 O at 1.83 Å
I ×4 at 0.7011 0.7500 0.9811; neighbours 4 O at 1.79–2.34 Å
O ×4 at 0.9513 0.7500 0.8490; neighbours 2 Cu at 1.83 Å, 1 I at 2.34 Å
O ×4 at 0.5524 0.7500 0.1794; neighbours 1 I at 1.79 Å
O ×8 at 0.8039 0.9898 0.1049; neighbours 1 Cu at 1.84 Å, 1 I at 1.87 Å
Volume 82.1 Å³ per formula unit, formation energy -2.35 eV per formula unit

Cu2IO8
Space group P2_1 (No. 4), 22 atoms in the conventional cell
Cell: a = 6.704 Å, b = 5.356 Å, c = 8.607 Å, β = 93.25 °
Cu ×2 at 0.4428 0.0663 0.6118; neighbours 4 O at 1.89–1.93 Å
Cu ×2 at 0.1392 0.0244 0.9232; neighbours 5 O at 1.88–2.22 Å
I ×2 at 0.4201 0.5289 0.7790; neighbours 5 O at 1.77–1.92 Å
O ×2 at 0.5442 0.9208 0.4280; neighbours 1 I at 1.90 Å, 2 Cu at 1.92 Å
O ×2 at 0.4055 0.9184 0.0743; neighbours 1 I at 1.77 Å, 1 Cu at 2.22 Å
O ×2 at 0.4392 0.3067 0.2664; neighbours 1 I at 1.82 Å, 1 Cu at 1.89 Å
O ×2 at 0.7092 0.7096 0.2286; neighbours 1 I at 1.92 Å, 2 Cu at 1.92–1.97 Å
O ×2 at 0.1280 0.7160 0.3465; neighbours 1 O at 1.21 Å
O ×2 at 0.8112 0.1880 0.1907; neighbours 1 I at 1.80 Å, 1 Cu at 2.09 Å
O ×2 at 0.9203 0.3636 0.5565; neighbours 1 O at 1.21 Å
O ×2 at 0.0790 0.3363 0.0154; neighbours 2 Cu at 1.88–1.90 Å
Volume 154.3 Å³ per formula unit, formation energy -1.72 eV per formula unit

Cu2IO3
Space group P2_1 (No. 4), 12 atoms in the conventional cell
Cell: a = 5.619 Å, b = 5.586 Å, c = 6.606 Å, β = 111.26 °
Cu ×2 at 0.9932 0.5189 0.4728; neighbours 4 O at 1.90–1.93 Å
Cu ×2 at 0.4988 0.7806 0.5113; neighbours 5 O at 1.84–2.46 Å
I ×2 at 0.2242 0.6422 0.9963; neighbours 1 O at 2.04 Å
O ×2 at 0.1848 0.7470 0.6906; neighbours 3 Cu at 1.92–2.46 Å, 1 I at 2.04 Å
O ×2 at 0.7276 0.5309 0.5857; neighbours 3 Cu at 1.84–1.90 Å
O ×2 at 0.2729 0.5303 0.3696; neighbours 3 Cu at 1.87–1.93 Å
Volume 96.6 Å³ per formula unit, formation energy -2.70 eV per formula unit

Sr2CuI2O2
Space group I4/mmm (No. 139), 14 atoms in the conventional cell
Cell: a = 4.018 Å, c = 19.690 Å
Sr ×4 at 0.0000 0.0000 0.4169; neighbours 4 O at 2.59 Å, 4 I at 3.32 Å
Cu ×2 at 0.5000 0.5000 0.5000; neighbours 4 O at 2.01 Å, 2 I at 3.35 Å
I ×4 at 0.0000 0.0000 0.1702; neighbours 4 Sr at 3.32 Å, 1 Cu at 3.35 Å
O ×4 at 0.0000 0.5000 0.5000; neighbours 2 Cu at 2.01 Å, 4 Sr at 2.59 Å
Volume 158.9 Å³ per formula unit, formation energy -14.18 eV per formula unit